## Crystal structures (calculated, ±0.05 eV per atom)

YFe6Al6
Space group Immm (No. 71), 26 atoms in the conventional cell
Cell: a = 4.991 Å, b = 8.535 Å, c = 8.636 Å
Y ×2 at 0.0000 0.5000 0.0000; neighbours 8 Al at 2.88–3.00 Å, 12 Fe at 3.23–3.28 Å
Al ×4 at 0.5000 0.0000 0.1535; neighbours 6 Fe at 2.59–2.61 Å, 3 Al at 2.65–2.83 Å, 1 Y at 2.99 Å
Al ×4 at 0.0000 0.8374 0.0000; neighbours 6 Fe at 2.60–2.63 Å, 3 Al at 2.78–2.99 Å, 1 Y at 2.88 Å
Al ×4 at 0.0000 0.0000 0.6929; neighbours 6 Fe at 2.52–2.64 Å, 4 Al at 2.83–2.99 Å, 2 Y at 3.00 Å
Fe ×8 at 0.2500 0.7500 0.2500; neighbours 4 Fe at 2.50 Å, 6 Al at 2.52–2.61 Å, 2 Y at 3.28 Å
Fe ×4 at 0.5000 0.2603 0.0000; neighbours 4 Fe at 2.50 Å, 6 Al at 2.59–2.64 Å, 2 Y at 3.23 Å
Volume 183.9 Å³ per formula unit, formation energy -4.45 eV per formula unit

---

Y2Fe14Al3
Space group P6_3/mmc (No. 194), 38 atoms in the conventional cell
Cell: a = 8.570 Å, c = 8.274 Å
Y ×2 at 0.0000 0.0000 0.7500; neighbours 18 Fe at 2.95–3.31 Å, 2 Y at 4.14 Å
Y ×2 at 0.3333 0.6667 0.2500; neighbours 14 Fe at 2.98–3.15 Å, 6 Al at 3.22 Å
Al ×6 at 0.5000 0.5000 0.0000; neighbours 10 Fe at 2.49–2.64 Å, 2 Y at 3.22 Å
Fe ×4 at 0.3333 0.6667 0.8896; neighbours 10 Fe at 2.31–2.81 Å, 3 Al at 2.64 Å, 1 Y at 2.98 Å
Fe ×12 at 0.3223 0.3622 0.7500; neighbours 9 Fe at 2.42–3.45 Å, 2 Al at 2.49 Å, 2 Y at 2.95–3.08 Å
Fe ×12 at 0.1650 0.8350 0.0190; neighbours 7 Fe at 2.47–2.72 Å, 2 Al at 2.49 Å, 3 Y at 3.11–3.31 Å
Volume 263.1 Å³ per formula unit, formation energy -1.65 eV per formula unit
Same arrangement of atoms: Dy2Fe14Ga3, Er2Fe14Al3

---

Y2Fe3Al
Space group R-3m (No. 166), 18 atoms in the conventional cell
Cell: a = 5.250 Å, c = 12.937 Å
Y ×6 at 0.0000 0.0000 0.1224; neighbours 9 Fe at 3.07–3.12 Å, 3 Al at 3.08 Å, 4 Y at 3.17–3.24 Å
Al ×3 at 0.3333 0.6667 0.1667; neighbours 6 Fe at 2.64 Å, 6 Y at 3.08 Å
Fe ×9 at 0.0000 0.5000 0.0000; neighbours 4 Fe at 2.63 Å, 2 Al at 2.64 Å, 6 Y at 3.07–3.12 Å
Volume 103.0 Å³ per formula unit, formation energy -1.01 eV per formula unit
Same arrangement of atoms: Er2Fe3Cu, Zr2Mo3Co, Dy2Fe3Ni, Nd2Ru3Pd

---

YFe2Al10
Space group Cmcm (No. 63), 52 atoms in the conventional cell
Cell: a = 8.896 Å, b = 10.109 Å, c = 8.955 Å
Y ×4 at 0.5000 0.3734 0.2500; neighbours 16 Al at 3.09–3.63 Å, 4 Fe at 3.39 Å
Al ×8 at 0.7254 0.1392 0.2500; neighbours 2 Fe at 2.51 Å, 8 Al at 2.59–2.81 Å, 2 Y at 3.10–3.63 Å
Al ×8 at 0.3488 0.8708 0.2500; neighbours 9 Al at 2.59–2.99 Å, 2 Fe at 2.70 Å, 1 Y at 3.10 Å
Al ×8 at 0.5000 0.3427 0.9026; neighbours 8 Al at 2.55–2.89 Å, 2 Fe at 2.57 Å, 2 Y at 3.13–3.18 Å
Al ×8 at 0.5000 0.1253 0.4520; neighbours 8 Al at 2.55–2.99 Å, 2 Fe at 2.59 Å, 1 Y at 3.09 Å
Al ×8 at 0.2271 0.0000 0.5000; neighbours 2 Fe at 2.54 Å, 8 Al at 2.68–2.81 Å, 2 Y at 3.28 Å
Fe ×8 at 0.2500 0.7500 0.5000; neighbours 10 Al at 2.51–2.70 Å, 2 Y at 3.39 Å
Volume 201.3 Å³ per formula unit, formation energy -4.47 eV per formula unit

## Crystal structures (±0.05 eV/atom)

ZrFe2Al
Space group Imm2 (No. 44), 8 atoms in the conventional cell
Cell: a = 3.200 Å, b = 4.252 Å, c = 8.699 Å
Zr ×2 at 0.5000 0.5000 0.2583; neighbours 8 Fe at 2.67–2.97 Å, 4 Al at 2.88 Å, 4 Zr at 3.20–4.25 Å
Al ×2 at 0.5000 0.0000 0.4822; neighbours 8 Fe at 2.65–3.09 Å, 4 Zr at 2.88 Å
Fe ×2 at 0.0000 0.5000 0.5195; neighbours 6 Fe at 2.50–3.23 Å, 4 Al at 2.68 Å, 4 Zr at 2.78–2.97 Å
Fe ×2 at 0.0000 0.0000 0.2399; neighbours 6 Fe at 2.50–3.23 Å, 4 Al at 2.65–3.09 Å, 4 Zr at 2.67 Å
Volume 59.2 Å³ per formula unit, formation energy -0.161 eV/atom

Zr6FeAl2
Space group P-62m (No. 189), 9 atoms in the conventional cell
Cell: a = 7.911 Å, c = 3.318 Å
Zr ×3 at 0.6035 0.0000 0.5000; neighbours 4 Al at 2.94 Å, 1 Fe at 3.14 Å, 12 Zr at 3.21–4.20 Å
Zr ×3 at 0.0000 0.2520 0.0000; neighbours 2 Fe at 2.59 Å, 2 Al at 3.01 Å, 10 Zr at 3.21–3.45 Å
Al ×2 at 0.3333 0.6667 0.0000; neighbours 9 Zr at 2.94–3.01 Å
Fe ×1 at 0.0000 0.0000 0.5000; neighbours 9 Zr at 2.59–3.14 Å, 2 Fe at 3.32 Å
Volume 179.9 Å³ per formula unit, formation energy -0.306 eV/atom
Same arrangement of atoms: Hf6FeGa2, Zr6CoAl2